Sr6Cu3Ce2Y4Fe3O24 polymorphs (calculated, from a machine-learned potential, ±7 meV/atom)

1) P4mm, 543.9 Å³ per formula unit, relative energy 15 meV/atom
   Sr: 9 O at 2.30–2.94 Å
   Ce: 8 O at 2.28–2.42 Å
   Y: 8 O at 2.22–2.56 Å
   Fe: 5 O at 1.86–1.96 Å
   Cu: 5 O at 1.92–2.14 Å
   O: 0 to 2 Fe at 1.86–1.96 Å, 0 to 4 Y at 2.22–2.56 Å, 0 to 5 Sr at 2.30–2.94 Å, 0 to 2 Cu at 1.92–2.14 Å, 0 to 2 Ce at 2.28–2.42 Å

2) Cm, 541.8 Å³ per formula unit, relative energy 0 meV/atom
   Sr: 9 O at 2.38–2.92 Å
   Ce: 8 O at 2.22–2.50 Å
   Y: 8 O at 2.27–2.48 Å
   Fe: 5 O at 1.87–1.95 Å
   Cu: 5 O at 1.94–2.17 Å
   O: 0 to 2 Fe at 1.87–1.95 Å, 0 to 5 Sr at 2.38–2.92 Å, 0 to 2 Cu at 1.94–2.17 Å, 0 to 2 Ce at 2.22–2.50 Å, 0 to 3 Y at 2.27–2.48 Å